## Crystal structures (computed, ±5 kJ/mol per atom)

V3H6O10
Space group Pba2 (No. 32), 38 atoms in the conventional cell
Cell: a = 8.899 Å, b = 8.970 Å, c = 4.927 Å
V ×2 at 0.5000 0.5000 0.2648; neighbours 5 O at 1.59–1.98 Å
V ×4 at 0.1308 0.3660 0.2667; neighbours 4 O at 1.67–1.78 Å
H ×4 at 0.1519 0.4821 0.6820; neighbours 1 O at 1.03 Å
H ×4 at 0.8951 0.3072 0.7955; neighbours 1 O at 0.96 Å
H ×4 at 0.7255 0.3366 0.8402; neighbours 1 O at 0.97 Å
O ×2 at 0.5000 0.5000 0.5872; neighbours 1 V at 1.59 Å
O ×4 at 0.3031 0.4138 0.1629; neighbours 2 V at 1.67–1.98 Å
O ×4 at 0.5856 0.3058 0.1525; neighbours 2 V at 1.69–1.98 Å
O ×4 at 0.1175 0.3785 0.6148; neighbours 1 H at 1.03 Å, 1 V at 1.72 Å
O ×2 at 0.0000 0.5000 0.1411; neighbours 2 V at 1.78 Å
O ×4 at 0.8092 0.3583 0.7206; neighbours 2 H at 0.96 Å
Volume 196.6 Å³ per formula unit, formation energy -3150 kJ/mol

VHO3
Space group P-1 (No. 2), 30 atoms in the conventional cell
Cell: a = 4.926 Å, b = 7.738 Å, c = 8.603 Å, α = 89.99 °, β = 89.97 °, γ = 79.40 °
V ×2 at 0.0459 0.1859 0.9509; neighbours 5 O at 1.59–1.99 Å
V ×2 at 0.9540 0.8139 0.4508; neighbours 5 O at 1.59–1.99 Å
V ×2 at 0.5689 0.0737 0.7501; neighbours 6 O at 1.59–2.27 Å
H ×2 at 0.4793 0.5927 0.6613; neighbours 1 O at 0.97 Å
H ×2 at 0.5268 0.4084 0.1644; neighbours 1 O at 0.97 Å
H ×2 at 0.7660 0.3936 0.7498; neighbours 1 O at 1.04 Å
O ×2 at 0.8176 0.0045 0.9091; neighbours 3 V at 1.85–1.99 Å
O ×2 at 0.1825 0.9953 0.4089; neighbours 3 V at 1.85–1.99 Å
O ×2 at 0.3580 0.2365 0.8978; neighbours 2 V at 1.72–1.95 Å
O ×2 at 0.6419 0.7634 0.3980; neighbours 2 V at 1.72–1.95 Å
O ×2 at 0.8691 0.2642 0.7500; neighbours 1 H at 1.04 Å, 3 V at 1.98–2.27 Å
O ×2 at 0.3743 0.9308 0.7501; neighbours 1 V at 1.59 Å
O ×2 at 0.8921 0.3397 0.0585; neighbours 1 V at 1.59 Å
O ×2 at 0.1078 0.6601 0.5583; neighbours 1 V at 1.59 Å
O ×2 at 0.6023 0.5713 0.7497; neighbours 2 H at 0.97 Å
Volume 53.7 Å³ per formula unit, formation energy -939 kJ/mol

VH2O2
Space group Pnnm (No. 58), 10 atoms in the conventional cell
Cell: a = 4.869 Å, b = 5.293 Å, c = 3.172 Å
V ×2 at 0.5000 0.0000 0.5000; neighbours 6 O at 2.16 Å
H ×4 at 0.9930 0.1620 0.5000; neighbours 1 O at 0.96 Å
O ×4 at 0.8419 0.7372 0.5000; neighbours 1 H at 0.96 Å, 3 V at 2.16 Å
Volume 40.9 Å³ per formula unit, formation energy -705 kJ/mol


## Crystal structures (±0.05 eV per atom)

### V3H4O8
Space group P1 (No. 1), 15 atoms in the conventional cell
Cell: a = 3.880 Å, b = 6.219 Å, c = 6.942 Å, α = 83.83 °, β = 89.87 °, γ = 88.84 °
V ×1 at 0.1985 0.4893 0.0784; neighbours 6 O at 1.60–2.24 Å
V ×1 at 0.1970 0.3734 0.5894; neighbours 5 O at 1.64–1.99 Å
V ×1 at 0.6933 0.6321 0.3528; neighbours 5 O at 1.74–1.97 Å
H ×1 at 0.2105 0.9073 0.8513; neighbours 1 O at 0.97 Å
H ×1 at 0.1958 0.9679 0.0610; neighbours 1 O at 0.97 Å
H ×1 at 0.9984 0.0123 0.5578; neighbours 1 O at 0.98 Å
H ×1 at 0.4796 0.9667 0.4994; neighbours 1 O at 1.03 Å
O ×1 at 0.1843 0.8458 0.9852; neighbours 2 H at 0.97 Å, 1 V at 2.24 Å
O ×1 at 0.2080 0.2335 0.1387; neighbours 1 V at 1.60 Å
O ×1 at 0.1951 0.4834 0.7942; neighbours 2 V at 1.64–1.98 Å
O ×1 at 0.6969 0.5523 0.1096; neighbours 3 V at 1.81–2.00 Å
O ×1 at 0.2085 0.0692 0.6091; neighbours 1 H at 0.98 Å, 1 V at 1.88 Å
O ×1 at 0.6722 0.8891 0.4288; neighbours 1 H at 1.03 Å, 1 V at 1.74 Å
O ×1 at 0.1941 0.5843 0.3544; neighbours 4 V at 1.96–2.06 Å
O ×1 at 0.6985 0.3872 0.5289; neighbours 3 V at 1.85–1.99 Å
Volume 166.5 Å³ per formula unit, formation energy -27.90 eV per formula unit

### V3H6O10
Space group P1 (No. 1), 38 atoms in the conventional cell
Cell: a = 4.970 Å, b = 8.816 Å, c = 9.029 Å, α = 90.14 °, β = 91.69 °, γ = 94.38 °
V ×1 at 0.7704 0.5095 0.5034; neighbours 5 O at 1.60–2.03 Å
V ×1 at 0.7392 0.0136 0.0044; neighbours 5 O at 1.61–1.96 Å
V ×1 at 0.7604 0.6368 0.1308; neighbours 4 O at 1.62–1.82 Å
V ×1 at 0.7586 0.3774 0.8616; neighbours 4 O at 1.63–1.83 Å
V ×1 at 0.7421 0.8778 0.6428; neighbours 4 O at 1.65–1.83 Å
V ×1 at 0.7422 0.1467 0.3651; neighbours 4 O at 1.65–1.84 Å
H ×1 at 0.2814 0.2859 0.5561; neighbours 1 O at 0.98 Å
H ×1 at 0.2737 0.8180 0.9287; neighbours 1 O at 0.99 Å
H ×1 at 0.1154 0.6486 0.9017; neighbours 1 O at 1.01 Å
H ×1 at 0.2628 0.7544 0.7636; neighbours 1 O at 1.00 Å
H ×1 at 0.1183 0.2740 0.0631; neighbours 1 O at 0.99 Å
H ×1 at 0.3039 0.4227 0.1391; neighbours 1 O at 0.99 Å
H ×1 at 0.2844 0.2514 0.2274; neighbours 1 O at 1.01 Å
H ×1 at 0.2104 0.9231 0.3025; neighbours 1 O at 0.97 Å
H ×1 at 0.2976 0.8471 0.4481; neighbours 1 O at 0.98 Å
H ×1 at 0.0553 0.6979 0.3325; neighbours 1 O at 1.03 Å
H ×1 at 0.0941 0.1323 0.5954; neighbours 1 O at 1.03 Å
H ×1 at 0.2518 0.2496 0.7271; neighbours 1 O at 0.99 Å
O ×1 at 0.4474 0.4867 0.4943; neighbours 1 V at 1.60 Å
O ×1 at 0.4139 0.0008 0.9960; neighbours 1 V at 1.61 Å
O ×1 at 0.9063 0.6116 0.3158; neighbours 1 H at 1.03 Å, 2 V at 1.82–2.03 Å
O ×1 at 0.8728 0.4175 0.6897; neighbours 2 V at 1.70–1.94 Å
O ×1 at 0.8501 0.9317 0.8170; neighbours 2 V at 1.70–1.95 Å
O ×1 at 0.8583 0.0856 0.2007; neighbours 2 V at 1.71–1.94 Å
O ×1 at 0.8640 0.7082 0.5960; neighbours 2 V at 1.71–1.96 Å
O ×1 at 0.8783 0.3238 0.4092; neighbours 2 V at 1.70–1.96 Å
O ×1 at 0.8801 0.2123 0.9325; neighbours 2 V at 1.73–1.96 Å
O ×1 at 0.8283 0.8174 0.0846; neighbours 2 V at 1.66–1.95 Å
O ×1 at 0.4399 0.5898 0.1348; neighbours 1 V at 1.62 Å
O ×1 at 0.4303 0.3646 0.8593; neighbours 1 V at 1.63 Å
O ×1 at 0.4098 0.8594 0.6352; neighbours 1 V at 1.65 Å
O ×1 at 0.4126 0.1534 0.3476; neighbours 1 V at 1.65 Å
O ×1 at 0.8990 0.5329 0.9829; neighbours 2 V at 1.80–1.83 Å
O ×1 at 0.8597 0.0317 0.5201; neighbours 2 V at 1.83 Å
O ×1 at 0.2669 0.7228 0.8703; neighbours 3 H at 0.99–1.01 Å
O ×1 at 0.2027 0.3225 0.1540; neighbours 3 H at 0.99–1.01 Å
O ×1 at 0.2677 0.8286 0.3422; neighbours 2 H at 0.97 Å
O ×1 at 0.2599 0.2024 0.6278; neighbours 3 H at 0.98–1.03 Å
Volume 197.2 Å³ per formula unit, formation energy -32.65 eV per formula unit

### V6H4O13
Space group P1 (No. 1), 23 atoms in the conventional cell
Cell: a = 3.874 Å, b = 6.353 Å, c = 10.197 Å, α = 79.87 °, β = 89.77 °, γ = 72.48 °
V ×1 at 0.3439 0.3031 0.0034; neighbours 6 O at 1.96–2.12 Å
V ×1 at 0.6459 0.7046 0.9964; neighbours 6 O at 1.69–2.06 Å
V ×1 at 0.4700 0.1811 0.3910; neighbours 6 O at 1.73–2.20 Å
V ×1 at 0.5950 0.8112 0.6340; neighbours 6 O at 1.65–2.17 Å
V ×1 at 0.7119 0.5788 0.3675; neighbours 6 O at 1.67–2.16 Å
V ×1 at 0.2789 0.4343 0.6110; neighbours 6 O at 1.93–2.13 Å
H ×1 at 0.1773 0.6356 0.1236; neighbours 1 O at 0.97 Å
H ×1 at 0.0793 0.8509 0.5048; neighbours 1 O at 0.98 Å
H ×1 at 0.4528 0.0305 0.1975; neighbours 1 O at 0.97 Å
H ×1 at 0.4136 0.1689 0.8040; neighbours 1 O at 0.97 Å
O ×1 at 0.1760 0.6426 0.0275; neighbours 1 H at 0.97 Å, 3 V at 1.99–2.12 Å
O ×1 at 0.8043 0.3814 0.9974; neighbours 3 V at 1.96–2.00 Å
O ×1 at 0.8799 0.2396 0.3842; neighbours 3 V at 1.73–2.20 Å
O ×1 at 0.1075 0.7886 0.6000; neighbours 1 H at 0.98 Å, 3 V at 1.97–2.13 Å
O ×1 at 0.2436 0.5146 0.4021; neighbours 4 V at 1.99–2.10 Å
O ×1 at 0.7443 0.5067 0.5833; neighbours 4 V at 1.99–2.16 Å
O ×1 at 0.5046 0.9835 0.9944; neighbours 2 V at 1.69–1.96 Å
O ×1 at 0.3932 0.1900 0.1975; neighbours 1 H at 0.97 Å, 2 V at 1.97 Å
O ×1 at 0.6201 0.7604 0.7989; neighbours 2 V at 1.65–1.98 Å
O ×1 at 0.6736 0.6508 0.2019; neighbours 2 V at 1.67–2.06 Å
O ×1 at 0.3312 0.3297 0.8014; neighbours 1 H at 0.97 Å, 2 V at 1.93–2.04 Å
O ×1 at 0.5759 0.8716 0.4175; neighbours 3 V at 1.85–2.17 Å
O ×1 at 0.4330 0.1297 0.5805; neighbours 3 V at 1.91–1.93 Å
Volume 235.2 Å³ per formula unit, formation energy -47.85 eV per formula unit